Relaxed crystal structures (calculated, from a machine-learned potential, ±6 kJ/mol per atom)

### LuRhO3
Space group R3 (No. 146), 15 atoms in the conventional cell
Cell: a = 5.163 Å, c = 7.725 Å
Lu ×3 at 0.3333 0.6667 0.2561; neighbours 6 O at 2.26 Å
Rh ×3 at 0.3333 0.6667 0.6527; neighbours 6 O at 2.03 Å
O ×9 at 0.9202 0.6514 0.1415; neighbours 2 Rh at 2.03 Å, 2 Lu at 2.26 Å
Volume 59.4 Å³ per formula unit, formation energy -1016 kJ/mol

### ZnCuF5
Space group P2_1/c (No. 14), 28 atoms in the conventional cell
Cell: a = 4.990 Å, b = 9.594 Å, c = 7.150 Å, β = 110.72 °
Zn ×4 at 0.0033 0.0011 0.2346; neighbours 5 F at 1.92–2.16 Å
Cu ×4 at 0.4307 0.7567 0.0896; neighbours 6 F at 1.84–1.92 Å
F ×4 at 0.1108 0.8800 0.0387; neighbours 1 Cu at 1.92 Å, 2 Zn at 2.03–2.16 Å
F ×4 at 0.1963 0.6059 0.9813; neighbours 1 Cu at 1.85 Å, 1 Zn at 1.97 Å
F ×4 at 0.3585 0.4146 0.3025; neighbours 1 Cu at 1.85 Å, 1 Zn at 1.92 Å
F ×4 at 0.2351 0.1584 0.3602; neighbours 1 Cu at 1.84 Å, 1 Zn at 1.92 Å
F ×4 at 0.4129 0.6942 0.3332; neighbours 2 Cu at 1.86 Å
Volume 80.0 Å³ per formula unit, formation energy -1278 kJ/mol

### TmF3
Space group I4/mmm (No. 139), 8 atoms in the conventional cell
Cell: a = 3.561 Å, c = 6.366 Å
Tm ×2 at 0.5000 0.5000 0.5000; neighbours 12 F at 2.39–2.52 Å
F ×4 at 0.5000 0.0000 0.7500; neighbours 4 Tm at 2.39 Å
F ×2 at 0.5000 0.5000 0.0000; neighbours 4 Tm at 2.52 Å
Volume 40.4 Å³ per formula unit

### Pa2S3
Space group R-3c (No. 167), 30 atoms in the conventional cell
Cell: a = 6.753 Å, c = 19.086 Å
Pa ×12 at 0.0000 0.0000 0.8416; neighbours 6 S at 2.73–2.75 Å
S ×18 at 0.3333 0.3526 0.9167; neighbours 4 Pa at 2.73–2.75 Å
Volume 125.6 Å³ per formula unit, formation energy -821 kJ/mol

### AcEr3
Space group Pm-3m (No. 221), 4 atoms in the conventional cell
Cell: a = 5.090 Å
Ac ×1 at 0.0000 0.0000 0.0000; neighbours 12 Er at 3.60 Å, 6 Ac at 5.09 Å
Er ×3 at 0.0000 0.5000 0.5000; neighbours 8 Er at 3.60 Å, 4 Ac at 3.60 Å
Volume 131.9 Å³ per formula unit, formation energy 28 kJ/mol

### CaTi4O8
Space group R-3m (No. 166), 39 atoms in the conventional cell
Cell: a = 5.904 Å, c = 16.731 Å
Ca ×3 at 0.3333 0.6667 0.1667; neighbours 6 O at 2.39 Å
Ti ×9 at 0.0000 0.5000 0.0000; neighbours 6 O at 1.97–1.99 Å
Ti ×3 at 0.6667 0.3333 0.3333; neighbours 6 O at 2.06 Å
O ×18 at 0.6564 0.8282 0.0638; neighbours 3 Ti at 1.99–2.06 Å, 1 Ca at 2.39 Å
O ×6 at 0.6667 0.3333 0.0586; neighbours 3 Ti at 1.97 Å
Volume 168.4 Å³ per formula unit, formation energy -3989 kJ/mol